## Crystal structures (calculated, ±0.05 eV per atom)

Sc57Rh13
Space group Pm-3 (No. 200), 140 atoms in the conventional cell
Cell: a = 14.377 Å
Sc ×6 at 0.3767 0.0000 0.0000; neighbours 2 Rh at 2.96 Å, 13 Sc at 3.23–3.73 Å
Sc ×6 at 0.2280 0.5000 0.0000; neighbours 2 Rh at 2.61 Å, 10 Sc at 3.03–3.73 Å
Sc ×6 at 0.8639 0.5000 0.5000; neighbours 2 Rh at 2.91 Å, 11 Sc at 3.13–3.91 Å
Sc ×12 at 0.0000 0.3920 0.3671; neighbours 3 Rh at 2.54–3.34 Å, 11 Sc at 3.03–3.82 Å
Sc ×12 at 0.0000 0.1790 0.1075; neighbours 2 Rh at 2.58–3.00 Å, 10 Sc at 3.09–3.23 Å
Sc ×12 at 0.5000 0.8246 0.8965; neighbours 3 Rh at 2.82–2.85 Å, 10 Sc at 2.98–3.50 Å
Sc ×12 at 0.5000 0.6759 0.6092; neighbours 2 Rh at 2.61–2.98 Å, 10 Sc at 3.06–3.14 Å
Sc ×24 at 0.1120 0.1896 0.2978; neighbours 3 Rh at 2.96–3.40 Å, 11 Sc at 3.15–3.47 Å
Sc ×24 at 0.6153 0.6787 0.7917; neighbours 3 Rh at 2.91–3.54 Å, 10 Sc at 3.06–3.31 Å
Rh ×1 at 0.0000 0.0000 0.0000; neighbours 12 Sc at 3.00 Å
Rh ×1 at 0.5000 0.5000 0.5000; neighbours 12 Sc at 2.98 Å
Rh ×12 at 0.0000 0.3326 0.2009; neighbours 11 Sc at 2.54–3.54 Å
Rh ×12 at 0.5000 0.8330 0.7002; neighbours 12 Sc at 2.61–3.40 Å
Volume 1485.7 Å³ per formula unit, formation energy -27.58 eV per formula unit
Same arrangement of atoms: Sc57Ir13

LiRuO3
Space group Pm-3m (No. 221), 5 atoms in the conventional cell
Cell: a = 3.785 Å
Li ×1 at 0.5000 0.5000 0.5000
Ru ×1 at 0.0000 0.0000 0.0000; neighbours 6 O at 1.89 Å
O ×3 at 0.0000 0.0000 0.5000; neighbours 2 Ru at 1.89 Å
Volume 54.2 Å³ per formula unit, formation energy -5.37 eV per formula unit
Same arrangement of atoms: PdSbO3

TcN
Space group Cm (No. 8), 4 atoms in the conventional cell
Cell: a = 4.937 Å, b = 2.712 Å, c = 3.166 Å, β = 110.01 °
Tc ×2 at 0.4578 0.5000 0.9638; neighbours 5 N at 2.04–2.19 Å, 2 Tc at 2.71 Å
N ×2 at 0.0422 0.5000 0.5362; neighbours 5 Tc at 2.04–2.19 Å
Volume 19.9 Å³ per formula unit, formation energy 0.51 eV per formula unit

Ba10CaCu15Y4O35
Space group P-1 (No. 2), 65 atoms in the conventional cell
Cell: a = 8.522 Å, b = 8.587 Å, c = 12.264 Å, α = 73.65 °, β = 81.85 °, γ = 89.42 °
Ba ×2 at 0.2633 0.0259 0.1841; neighbours 10 O at 2.72–2.96 Å
Ba ×2 at 0.4624 0.4266 0.1840; neighbours 10 O at 2.72–2.98 Å
Ba ×2 at 0.6638 0.8262 0.1841; neighbours 10 O at 2.72–2.98 Å
Ba ×2 at 0.8633 0.2269 0.1838; neighbours 10 O at 2.71–2.97 Å
Ba ×2 at 0.0625 0.6251 0.1873; neighbours 10 O at 2.73–2.94 Å
Ca ×1 at 0.0000 0.5000 0.5000; neighbours 8 O at 2.44–2.47 Å
Y ×2 at 0.8004 0.1021 0.5000; neighbours 8 O at 2.37–2.39 Å
Y ×2 at 0.6022 0.6996 0.5000; neighbours 8 O at 2.35–2.40 Å
Cu ×2 at 0.9293 0.8571 0.3558; neighbours 5 O at 1.91–2.30 Å
Cu ×2 at 0.1284 0.2581 0.3559; neighbours 5 O at 1.91–2.30 Å
Cu ×2 at 0.3283 0.6571 0.3559; neighbours 5 O at 1.91–2.31 Å
Cu ×2 at 0.5290 0.0579 0.3553; neighbours 5 O at 1.92–2.29 Å
Cu ×2 at 0.7293 0.4582 0.3558; neighbours 5 O at 1.91–2.30 Å
Cu ×1 at 0.0000 0.0000 0.0000; neighbours 4 O at 1.84–1.92 Å
Cu ×2 at 0.2000 0.3999 0.9999; neighbours 4 O at 1.84–1.93 Å
Cu ×2 at 0.4001 0.8000 0.9997; neighbours 4 O at 1.84–1.93 Å
O ×2 at 0.9687 0.9381 0.1580; neighbours 2 Cu at 1.84–2.30 Å, 4 Ba at 2.72–2.74 Å
O ×2 at 0.1681 0.3356 0.1580; neighbours 2 Cu at 1.84–2.30 Å, 4 Ba at 2.71–2.74 Å
O ×2 at 0.3693 0.7371 0.1577; neighbours 2 Cu at 1.84–2.31 Å, 4 Ba at 2.72–2.73 Å
O ×2 at 0.5685 0.1369 0.1588; neighbours 2 Cu at 1.85–2.29 Å, 4 Ba at 2.72 Å
O ×2 at 0.7673 0.5362 0.1581; neighbours 2 Cu at 1.84–2.30 Å, 4 Ba at 2.72–2.74 Å
O ×2 at 0.0243 0.0485 0.3786; neighbours 2 Cu at 1.95 Å, 2 Y at 2.37 Å, 2 Ba at 2.96 Å
O ×2 at 0.2302 0.4478 0.3736; neighbours 2 Cu at 1.93 Å, 1 Y at 2.35 Å, 1 Ca at 2.44 Å, 2 Ba at 2.88–2.92 Å
O ×2 at 0.4259 0.8478 0.3781; neighbours 2 Cu at 1.95 Å, 2 Y at 2.37 Å, 2 Ba at 2.95 Å
O ×2 at 0.6229 0.2497 0.3782; neighbours 2 Cu at 1.94 Å, 2 Y at 2.37 Å, 2 Ba at 2.95–2.97 Å
O ×2 at 0.8203 0.6532 0.3737; neighbours 2 Cu at 1.93 Å, 1 Y at 2.35 Å, 1 Ca at 2.44 Å, 2 Ba at 2.88–2.92 Å
O ×2 at 0.1007 0.2006 0.9978; neighbours 2 Cu at 1.92 Å, 4 Ba at 2.84–2.88 Å
O ×2 at 0.2990 0.5993 0.0016; neighbours 2 Cu at 1.92 Å, 4 Ba at 2.85–2.89 Å
O ×1 at 0.5000 0.0000 0.0000; neighbours 2 Cu at 1.93 Å, 4 Ba at 2.86 Å
O ×2 at 0.9223 0.3452 0.3736; neighbours 2 Cu at 1.91 Å, 1 Y at 2.37 Å, 1 Ca at 2.46 Å, 2 Ba at 2.89–2.94 Å
O ×2 at 0.7254 0.9500 0.3785; neighbours 2 Cu at 1.92 Å, 2 Y at 2.39 Å, 2 Ba at 2.97 Å
O ×2 at 0.5241 0.5484 0.3789; neighbours 2 Cu at 1.92 Å, 2 Y at 2.39 Å, 2 Ba at 2.98 Å
O ×2 at 0.3232 0.1472 0.3784; neighbours 2 Cu at 1.92 Å, 2 Y at 2.39 Å, 2 Ba at 2.96–2.98 Å
O ×2 at 0.1283 0.7560 0.3736; neighbours 2 Cu at 1.91 Å, 1 Y at 2.37 Å, 1 Ca at 2.47 Å, 2 Ba at 2.89–2.94 Å
Volume 852.1 Å³ per formula unit, formation energy -133.42 eV per formula unit

LiMg6LaO8
Space group P4mm (No. 99), 16 atoms in the conventional cell
Cell: a = 4.155 Å, c = 10.254 Å
Li ×1 at 0.5000 0.5000 0.9099; neighbours 5 O at 1.95–2.10 Å
La ×1 at 0.0000 0.0000 0.0236; neighbours 6 O at 2.26–3.11 Å
Mg ×1 at 0.5000 0.5000 0.5226; neighbours 6 O at 2.02–2.31 Å
Mg ×1 at 0.0000 0.0000 0.5279; neighbours 6 O at 1.97–2.53 Å
Mg ×2 at 0.0000 0.5000 0.7385; neighbours 6 O at 2.04–2.36 Å
Mg ×2 at 0.0000 0.5000 0.3141; neighbours 5 O at 1.99–2.11 Å
O ×1 at 0.5000 0.5000 0.7197; neighbours 1 Li at 1.95 Å, 5 Mg at 2.02–2.09 Å
O ×1 at 0.5000 0.5000 0.2976; neighbours 5 Mg at 2.08–2.31 Å
O ×1 at 0.0000 0.0000 0.7202; neighbours 5 Mg at 1.97–2.09 Å, 1 La at 3.11 Å
O ×1 at 0.0000 0.0000 0.2809; neighbours 5 Mg at 2.11–2.53 Å, 1 La at 2.64 Å
O ×2 at 0.0000 0.5000 0.9377; neighbours 1 Mg at 2.04 Å, 2 Li at 2.10 Å, 2 La at 2.26 Å
O ×2 at 0.0000 0.5000 0.5084; neighbours 6 Mg at 1.99–2.36 Å
Volume 177.0 Å³ per formula unit, formation energy -47.96 eV per formula unit

Cu3Al2O6
Space group P-1 (No. 2), 11 atoms in the conventional cell
Cell: a = 2.900 Å, b = 5.254 Å, c = 7.472 Å, α = 108.76 °, β = 99.27 °, γ = 97.01 °
Al ×2 at 0.3534 0.5263 0.1825; neighbours 6 O at 1.79–2.02 Å
Cu ×1 at 0.0000 0.0000 0.0000; neighbours 4 O at 1.94–1.98 Å
Cu ×2 at 0.7503 0.0877 0.3729; neighbours 5 O at 1.91–2.43 Å
O ×2 at 0.8255 0.2940 0.2052; neighbours 2 Al at 1.90–1.96 Å, 2 Cu at 1.92–1.98 Å
O ×2 at 0.4269 0.2399 0.5744; neighbours 1 Al at 1.79 Å, 3 Cu at 1.91–2.16 Å
O ×2 at 0.1503 0.2913 0.8997; neighbours 3 Al at 1.92–2.02 Å, 2 Cu at 1.94–2.43 Å
Volume 104.6 Å³ per formula unit, formation energy -20.35 eV per formula unit

Tl2MoO4
Space group P-3m1 (No. 164), 14 atoms in the conventional cell
Cell: a = 6.120 Å, c = 8.285 Å
Tl ×2 at 0.3333 0.6667 0.3205; neighbours 7 O at 2.39–3.11 Å
Tl ×1 at 0.0000 0.0000 0.5000; neighbours 6 O at 2.76 Å
Tl ×1 at 0.0000 0.0000 0.0000; neighbours 6 O at 2.83 Å
Mo ×2 at 0.6667 0.3333 0.1818; neighbours 4 O at 1.77 Å
O ×6 at 0.1771 0.3542 0.7438; neighbours 1 Mo at 1.77 Å, 4 Tl at 2.76–3.11 Å
O ×2 at 0.6667 0.3333 0.9674; neighbours 1 Mo at 1.78 Å, 1 Tl at 2.39 Å
Volume 134.3 Å³ per formula unit, formation energy -10.69 eV per formula unit
Same arrangement of atoms: Tl2WO4

Pb2MnO4
Space group P-42_1c (No. 114), 56 atoms in the conventional cell
Cell: a = 12.740 Å, c = 5.105 Å
Mn ×8 at 0.2716 0.6943 0.7611; neighbours 6 O at 1.87–1.93 Å
Pb ×8 at 0.3311 0.9941 0.2955; neighbours 4 O at 2.20–2.75 Å
Pb ×8 at 0.1223 0.9227 0.7446; neighbours 6 O at 2.25–3.05 Å
O ×8 at 0.5580 0.7274 0.1005; neighbours 1 Mn at 1.87 Å, 3 Pb at 2.20–2.73 Å
O ×8 at 0.7564 0.6742 0.9237; neighbours 2 Mn at 1.92 Å, 2 Pb at 2.28–2.75 Å
O ×8 at 0.1412 0.7205 0.9341; neighbours 2 Mn at 1.91 Å, 2 Pb at 2.31–2.76 Å
O ×8 at 0.8127 0.0863 0.1538; neighbours 1 Mn at 1.89 Å, 3 Pb at 2.22–3.05 Å
Volume 103.6 Å³ per formula unit, formation energy -10.35 eV per formula unit